## Polymorphs of K3PrCl6 (computed, ±7 meV/atom)

A) Fm-3m, 351.5 Å³ per formula unit, relative energy 113 meV/atom; a = 11.203 Å
   K: 6 to 12 Cl at 2.90–3.96 Å
   Pr: 6 Cl at 2.70 Å
   Cl: 1 Pr at 2.70 Å, 5 K at 2.90–3.96 Å

B) P2_1/c, 307.5 Å³ per formula unit, relative energy 0 meV/atom; a = 13.117 Å, b = 7.910 Å, c = 12.678 Å, β = 110.7 °
   K: 6 to 8 Cl at 2.98–3.91 Å
   Pr: 6 Cl at 2.70–2.76 Å
   Cl: 1 Pr at 2.70–2.76 Å, 3 to 4 K at 2.98–3.91 Å